Relaxed crystal structures (computed, ±0.7 kcal/mol per atom)

### CaMgSiO4
Space group Pnma (No. 62), 28 atoms in the conventional cell
Cell: a = 9.024 Å, b = 6.758 Å, c = 5.149 Å
Ca ×4 at 0.1443 0.2500 0.0250; neighbours 10 O at 2.26–3.04 Å
Mg ×4 at 0.0000 0.5000 0.5000; neighbours 6 O at 1.98–2.34 Å
Si ×4 at 0.1808 0.7500 0.0326; neighbours 4 O at 1.61–1.64 Å
O ×4 at 0.1196 0.7500 0.7337; neighbours 1 Si at 1.64 Å, 2 Mg at 2.34 Å, 2 Ca at 2.39–2.69 Å
O ×8 at 0.1187 0.9406 0.1869; neighbours 1 Si at 1.61 Å, 1 Mg at 1.98 Å, 3 Ca at 2.26–3.04 Å
O ×4 at 0.6383 0.2500 0.9433; neighbours 1 Si at 1.64 Å, 2 Mg at 2.12 Å, 2 Ca at 2.41–2.74 Å
Volume 78.5 Å³ per formula unit, formation energy -534 kcal/mol

### CaMg6SiO8
Space group Amm2 (No. 38), 32 atoms in the conventional cell
Cell: a = 8.391 Å, b = 6.358 Å, c = 6.180 Å
Ca ×2 at 0.5000 0.0000 0.0062; neighbours 6 O at 2.20–2.22 Å
Mg ×2 at 0.5000 0.0000 0.5075; neighbours 6 O at 2.13–2.22 Å
Mg ×2 at 0.0000 0.0000 0.5497; neighbours 4 O at 2.07–2.09 Å
Mg ×8 at 0.2418 0.2463 0.2561; neighbours 6 O at 2.10–2.26 Å
Si ×2 at 0.0000 0.0000 0.0009; neighbours 4 O at 1.69–2.00 Å
O ×4 at 0.2379 0.0000 0.0125; neighbours 1 Si at 2.00 Å, 4 Mg at 2.17–2.26 Å, 1 Ca at 2.20 Å
O ×4 at 0.2467 0.0000 0.5065; neighbours 6 Mg at 2.09–2.23 Å
O ×4 at 0.5000 0.2501 0.2570; neighbours 4 Mg at 2.17–2.22 Å, 2 Ca at 2.21 Å
O ×4 at 0.0000 0.7008 0.6798; neighbours 1 Si at 1.69 Å, 3 Mg at 2.07–2.10 Å
Volume 164.8 Å³ per formula unit, formation energy -1027 kcal/mol

### CaMgSi2O6
Space group P2_1/c (No. 14), 40 atoms in the conventional cell
Cell: a = 9.696 Å, b = 8.209 Å, c = 5.318 Å, β = 90.39 °
Ca ×4 at 0.2700 0.5549 0.6005; neighbours 8 O at 2.30–2.94 Å
Mg ×4 at 0.7666 0.6665 0.8791; neighbours 6 O at 1.91–2.15 Å
Si ×4 at 0.5009 0.6697 0.0348; neighbours 5 O at 1.70–1.87 Å
Si ×4 at 0.9636 0.3474 0.7708; neighbours 4 O at 1.58–1.68 Å
O ×4 at 0.8827 0.5104 0.7169; neighbours 1 Si at 1.58 Å, 1 Mg at 1.91 Å, 1 Ca at 2.30 Å
O ×4 at 0.4143 0.7725 0.7967; neighbours 2 Si at 1.70–1.73 Å, 2 Ca at 2.49–2.57 Å
O ×4 at 0.6138 0.9911 0.5272; neighbours 2 Si at 1.72–1.87 Å, 1 Mg at 2.12 Å, 1 Ca at 2.33 Å
O ×4 at 0.6301 0.6907 0.5601; neighbours 1 Si at 1.70 Å, 2 Mg at 2.02–2.15 Å, 1 Ca at 2.40 Å
O ×4 at 0.8718 0.8529 0.7173; neighbours 1 Si at 1.60 Å, 2 Mg at 2.03–2.07 Å, 1 Ca at 2.37 Å
O ×4 at 0.9028 0.2299 0.5374; neighbours 2 Si at 1.66 Å, 2 Ca at 2.54–2.94 Å
Volume 105.8 Å³ per formula unit, formation energy -751 kcal/mol

### CaMg7Si8O24
Space group P1 (No. 1), 40 atoms in the conventional cell
Cell: a = 5.212 Å, b = 8.823 Å, c = 9.412 Å, α = 89.67 °, β = 76.77 °, γ = 89.93 °
Ca ×1 at 0.5282 0.5389 0.7365; neighbours 7 O at 2.22–2.64 Å
Mg ×1 at 0.5224 0.1561 0.7489; neighbours 6 O at 2.00–2.12 Å
Mg ×1 at 0.9735 0.6531 0.2513; neighbours 6 O at 2.00–2.22 Å
Mg ×1 at 0.4717 0.8482 0.2512; neighbours 6 O at 2.00–2.15 Å
Mg ×1 at 0.0189 0.3421 0.7506; neighbours 6 O at 2.00–2.20 Å
Mg ×1 at 0.9649 0.0134 0.2532; neighbours 6 O at 2.01–2.52 Å
Mg ×1 at 0.4697 0.4882 0.2502; neighbours 6 O at 2.02–2.59 Å
Mg ×1 at 0.0223 0.9919 0.7537; neighbours 5 O at 2.01–2.33 Å
Si ×1 at 0.8134 0.3319 0.4481; neighbours 4 O at 1.60–1.67 Å
Si ×1 at 0.6888 0.8405 0.5490; neighbours 4 O at 1.59–1.67 Å
Si ×1 at 0.1849 0.6562 0.5419; neighbours 4 O at 1.58–1.68 Å
Si ×1 at 0.3108 0.1589 0.4491; neighbours 4 O at 1.59–1.67 Å
Si ×1 at 0.2632 0.8474 0.9599; neighbours 4 O at 1.58–1.66 Å
Si ×1 at 0.2449 0.3408 0.0437; neighbours 4 O at 1.59–1.67 Å
Si ×1 at 0.7450 0.1612 0.0458; neighbours 4 O at 1.59–1.66 Å
Si ×1 at 0.7686 0.6616 0.9620; neighbours 4 O at 1.58–1.66 Å
O ×1 at 0.7454 0.4832 0.3698; neighbours 1 Si at 1.60 Å, 2 Mg at 2.02–2.07 Å
O ×1 at 0.7436 0.9849 0.6371; neighbours 1 Si at 1.59 Å, 2 Mg at 2.01–2.04 Å
O ×1 at 0.2181 0.4980 0.6141; neighbours 1 Si at 1.58 Å, 1 Mg at 2.00 Å, 1 Ca at 2.22 Å
O ×1 at 0.2427 0.0101 0.3701; neighbours 1 Si at 1.59 Å, 2 Mg at 2.01–2.03 Å
O ×1 at 0.7431 0.3289 0.6240; neighbours 1 Si at 1.61 Å, 2 Mg at 2.07–2.10 Å, 1 Ca at 2.30 Å
O ×1 at 0.7531 0.8451 0.3735; neighbours 1 Si at 1.61 Å, 3 Mg at 2.03–2.22 Å
O ×1 at 0.2590 0.6616 0.3665; neighbours 1 Si at 1.61 Å, 3 Mg at 2.03–2.13 Å
O ×1 at 0.2397 0.1543 0.6257; neighbours 1 Si at 1.62 Å, 3 Mg at 2.04–2.20 Å
O ×1 at 0.1869 0.8442 0.1351; neighbours 1 Si at 1.61 Å, 3 Mg at 2.04–2.17 Å
O ×1 at 0.3052 0.3352 0.8687; neighbours 1 Si at 1.61 Å, 2 Mg at 2.06–2.12 Å, 1 Ca at 2.33 Å
O ×1 at 0.8072 0.1613 0.8700; neighbours 1 Si at 1.61 Å, 3 Mg at 2.04–2.11 Å
O ×1 at 0.6928 0.6626 0.1373; neighbours 1 Si at 1.61 Å, 3 Mg at 2.00–2.15 Å
O ×1 at 0.0202 0.7738 0.8953; neighbours 2 Si at 1.65 Å, 1 Mg at 2.33 Å
O ×1 at 0.4998 0.2788 0.1073; neighbours 2 Si at 1.65–1.67 Å, 1 Mg at 2.28 Å
O ×1 at 0.9984 0.2236 0.1091; neighbours 2 Si at 1.65 Å, 1 Mg at 2.27 Å
O ×1 at 0.5232 0.7401 0.9022; neighbours 2 Si at 1.64–1.66 Å, 1 Ca at 2.37 Å
O ×1 at 0.6327 0.1961 0.3948; neighbours 2 Si at 1.67 Å, 1 Mg at 2.52 Å
O ×1 at 0.8742 0.7067 0.5988; neighbours 2 Si at 1.65 Å, 1 Ca at 2.46 Å
O ×1 at 0.3800 0.7774 0.6048; neighbours 2 Si at 1.67 Å, 1 Ca at 2.64 Å
O ×1 at 0.1336 0.2942 0.3921; neighbours 2 Si at 1.66 Å, 1 Mg at 2.59 Å
O ×1 at 0.2920 0.0062 0.8786; neighbours 1 Si at 1.58 Å, 2 Mg at 2.00–2.03 Å
O ×1 at 0.2048 0.5023 0.1205; neighbours 1 Si at 1.59 Å, 2 Mg at 2.02–2.04 Å
O ×1 at 0.7014 0.9999 0.1230; neighbours 1 Si at 1.59 Å, 2 Mg at 2.00–2.04 Å
O ×1 at 0.8119 0.5010 0.8864; neighbours 1 Si at 1.58 Å, 1 Mg at 2.04 Å, 1 Ca at 2.29 Å
Volume 421.4 Å³ per formula unit, formation energy -2996 kcal/mol

* * *

Relaxed crystal structures (±3 kJ/mol per atom)

### CaMg3Si4O12
Space group C2 (No. 5), 40 atoms in the conventional cell
Cell: a = 9.672 Å, b = 8.855 Å, c = 5.216 Å, β = 106.94 °
Ca ×2 at 0.5000 0.8013 0.5000
Mg ×2 at 0.5000 0.4088 0.5000
Mg ×2 at 0.5000 0.5962 0.0000
Mg ×2 at 0.5000 0.2466 0.0000
Si ×4 at 0.2931 0.0908 0.4950
Si ×4 at 0.7104 0.9062 0.0127
O ×4 at 0.1198 0.0894 0.3966
O ×4 at 0.8844 0.9106 0.1061
O ×4 at 0.3768 0.2429 0.6118
O ×4 at 0.6393 0.7465 0.9229
O ×4 at 0.3530 0.0191 0.2523
O ×4 at 0.6493 0.9681 0.2562
Volume 213.7 Å³ per formula unit, formation energy -6313 kJ/mol

### CaMgSi2O6
Space group C2/c (No. 15), 40 atoms in the conventional cell
Cell: a = 9.925 Å, b = 9.698 Å, c = 5.478 Å, β = 110.59 °
Ca ×4 at 0.5000 0.6066 0.2500
Mg ×4 at 0.5000 0.7390 0.7500
Si ×8 at 0.3015 0.0827 0.7993
O ×8 at 0.3860 0.2244 0.8902
O ×8 at 0.6534 0.9850 0.4373
O ×8 at 0.8725 0.0949 0.8142
Volume 123.4 Å³ per formula unit, formation energy -3147 kJ/mol